Crystal structures (computed, from a machine-learned potential, ±0.7 kcal/mol per atom)

### CaSnS3
Space group P2_12_12_1 (No. 19), 20 atoms in the conventional cell
Cell: a = 5.311 Å, b = 6.505 Å, c = 14.237 Å
Ca ×4 at 0.7239 0.3476 0.8752; neighbours 7 S at 2.80–3.51 Å
Sn ×4 at 0.2069 0.8273 0.9069; neighbours 5 S at 2.34–2.86 Å
S ×4 at 0.7402 0.7914 0.9304; neighbours 3 Sn at 2.45–2.86 Å, 1 Ca at 2.99 Å
S ×4 at 0.2581 0.5946 0.7834; neighbours 1 Sn at 2.34 Å, 3 Ca at 2.80–3.51 Å
S ×4 at 0.2310 0.1853 0.9190; neighbours 1 Sn at 2.34 Å, 3 Ca at 2.89–2.96 Å
Volume 123.0 Å³ per formula unit, formation energy -136 kcal/mol

---

### CaSnS3
Space group P-1 (No. 2), 30 atoms in the conventional cell
Cell: a = 8.947 Å, b = 9.245 Å, c = 9.893 Å, α = 76.17 °, β = 88.71 °, γ = 89.98 °
Ca ×2 at 0.9998 0.7598 0.9959; neighbours 6 S at 2.77–2.90 Å
Ca ×2 at 0.7339 0.0892 0.6833; neighbours 7 S at 2.85–3.05 Å
Ca ×2 at 0.7474 0.5731 0.7359; neighbours 6 S at 2.75–3.09 Å
Sn ×2 at 0.7953 0.9226 0.3606; neighbours 4 S at 2.34–2.43 Å
Sn ×2 at 0.7686 0.3761 0.3318; neighbours 4 S at 2.31–2.45 Å
Sn ×2 at 0.5479 0.7211 0.1011; neighbours 4 S at 2.34–2.43 Å
S ×2 at 0.2871 0.7534 0.0946; neighbours 1 Sn at 2.35 Å, 3 Ca at 2.77–3.09 Å
S ×2 at 0.7058 0.8041 0.9055; neighbours 1 Sn at 2.34 Å, 3 Ca at 2.80–3.03 Å
S ×2 at 0.9590 0.4567 0.1610; neighbours 1 Sn at 2.36 Å, 3 Ca at 2.83–2.90 Å
S ×2 at 0.5569 0.4543 0.1796; neighbours 2 Sn at 2.40–2.45 Å, 1 Ca at 2.82 Å
S ×2 at 0.9763 0.9486 0.1816; neighbours 1 Sn at 2.34 Å, 3 Ca at 2.82–2.93 Å
S ×2 at 0.5793 0.7774 0.3270; neighbours 2 Sn at 2.43 Å, 1 Ca at 3.05 Å
S ×2 at 0.8737 0.8411 0.5900; neighbours 1 Sn at 2.34 Å, 2 Ca at 2.78–2.94 Å
S ×2 at 0.8080 0.3918 0.5580; neighbours 1 Sn at 2.31 Å, 2 Ca at 2.75–2.85 Å
S ×2 at 0.6454 0.1336 0.3798; neighbours 2 Sn at 2.41–2.44 Å, 1 Ca at 3.05 Å
Volume 132.4 Å³ per formula unit, formation energy -137 kcal/mol

---

### CaSnS3
Space group P1 (No. 1), 40 atoms in the conventional cell
Cell: a = 6.712 Å, b = 6.768 Å, c = 25.525 Å, α = 82.54 °, β = 83.34 °, γ = 60.73 °
Ca ×1 at 0.8666 0.6591 0.4479; neighbours 6 S at 2.75–2.90 Å
Ca ×1 at 0.0073 0.1310 0.9475; neighbours 6 S at 2.74–3.02 Å
Ca ×1 at 0.9057 0.7108 0.2911; neighbours 6 S at 2.78–3.19 Å
Ca ×1 at 0.0477 0.2472 0.7864; neighbours 6 S at 2.77–3.59 Å
Ca ×1 at 0.5273 0.3257 0.4205; neighbours 6 S at 2.77–2.93 Å
Ca ×1 at 0.4067 0.7312 0.5876; neighbours 5 S at 2.75–2.98 Å
Ca ×1 at 0.3224 0.4892 0.9193; neighbours 6 S at 2.79–2.93 Å
Ca ×1 at 0.6747 0.4898 0.0872; neighbours 5 S at 2.74–3.03 Å
Sn ×1 at 0.6715 0.7714 0.9438; neighbours 6 S at 2.41–2.88 Å
Sn ×1 at 0.3799 0.1439 0.0713; neighbours 5 S at 2.39–3.16 Å
Sn ×1 at 0.2222 0.9621 0.4430; neighbours 6 S at 2.42–2.72 Å
Sn ×1 at 0.7664 0.0884 0.5717; neighbours 5 S at 2.38–3.15 Å
Sn ×1 at 0.6780 0.8873 0.8104; neighbours 6 S at 2.48–2.70 Å
Sn ×1 at 0.2912 0.0921 0.1901; neighbours 6 S at 2.53–2.68 Å
Sn ×1 at 0.2225 0.0360 0.3101; neighbours 6 S at 2.47–2.68 Å
Sn ×1 at 0.7345 0.9814 0.6905; neighbours 6 S at 2.51–2.69 Å
S ×1 at 0.4861 0.9940 0.4970; neighbours 2 Sn at 2.47–3.15 Å, 3 Ca at 2.75–2.89 Å
S ×1 at 0.2210 0.6431 0.4981; neighbours 1 Sn at 2.42 Å, 3 Ca at 2.78–2.98 Å
S ×1 at 0.8506 0.2614 0.4906; neighbours 2 Sn at 2.39–2.61 Å, 2 Ca at 2.81 Å
S ×1 at 0.3630 0.7458 0.9974; neighbours 1 Sn at 2.41 Å, 3 Ca at 2.81–3.03 Å
S ×1 at 0.9794 0.4787 0.9977; neighbours 2 Sn at 2.46–3.16 Å, 3 Ca at 2.74–2.89 Å
S ×1 at 0.6028 0.1263 0.9900; neighbours 2 Sn at 2.39–2.63 Å, 2 Ca at 2.82 Å
S ×1 at 0.5207 0.1102 0.2595; neighbours 2 Sn at 2.48–2.53 Å, 1 Ca at 2.78 Å
S ×1 at 0.9422 0.3356 0.2480; neighbours 2 Sn at 2.51–2.54 Å, 1 Ca at 2.79 Å
S ×1 at 0.2878 0.7553 0.2481; neighbours 2 Sn at 2.47–2.56 Å, 1 Ca at 2.81 Å
S ×1 at 0.4384 0.8895 0.7421; neighbours 2 Sn at 2.50–2.54 Å, 1 Ca at 2.80 Å
S ×1 at 0.0198 0.6647 0.7521; neighbours 2 Sn at 2.48–2.56 Å, 1 Ca at 2.77 Å
S ×1 at 0.6595 0.2399 0.7609; neighbours 2 Sn at 2.50 Å, 1 Ca at 2.78 Å
S ×1 at 0.9351 0.9705 0.3748; neighbours 2 Sn at 2.56–2.72 Å, 3 Ca at 2.81–3.02 Å
S ×1 at 0.5332 0.7239 0.3755; neighbours 2 Sn at 2.55–2.68 Å, 3 Ca at 2.81–3.08 Å
S ×1 at 0.1651 0.3163 0.3807; neighbours 2 Sn at 2.58–2.65 Å, 3 Ca at 2.77–3.19 Å
S ×1 at 0.0242 0.0779 0.6334; neighbours 2 Sn at 2.44–2.58 Å, 1 Ca at 2.75 Å
S ×1 at 0.4343 0.3122 0.6252; neighbours 2 Sn at 2.38–2.69 Å, 1 Ca at 2.80 Å
S ×1 at 0.8081 0.7287 0.6119; neighbours 2 Sn at 2.41–2.65 Å, 1 Ca at 2.82 Å
S ×1 at 0.9325 0.8748 0.8827; neighbours 2 Sn at 2.50–2.62 Å, 3 Ca at 2.79–3.59 Å
S ×1 at 0.3455 0.1184 0.8737; neighbours 2 Sn at 2.54–2.88 Å, 3 Ca at 2.75–2.92 Å
S ×1 at 0.7059 0.5221 0.8727; neighbours 2 Sn at 2.55–2.70 Å, 3 Ca at 2.81–3.05 Å
S ×1 at 0.0737 0.0761 0.1117; neighbours 2 Sn at 2.41–2.65 Å, 1 Ca at 2.83 Å
S ×1 at 0.6504 0.8503 0.1314; neighbours 2 Sn at 2.43–2.58 Å, 1 Ca at 2.74 Å
S ×1 at 0.2961 0.4376 0.1265; neighbours 2 Sn at 2.39–2.68 Å, 1 Ca at 2.79 Å
Volume 125.1 Å³ per formula unit, formation energy -128 kcal/mol

---

### CaSnS3
Space group C2 (No. 5), 120 atoms in the conventional cell
Cell: a = 8.730 Å, b = 15.597 Å, c = 23.437 Å, β = 92.10 °
Ca ×4 at 0.4991 0.4991 0.2498; neighbours 6 S at 2.83–2.99 Å
Ca ×4 at 0.5006 0.1669 0.2451; neighbours 8 S at 2.80–3.53 Å
Ca ×4 at 0.0007 0.3319 0.2552; neighbours 8 S at 2.80–3.57 Å
Ca ×2 at 0.5000 0.4880 0.0000; neighbours 8 S at 2.86–3.25 Å
Ca ×2 at 0.0000 0.0115 0.5000; neighbours 8 S at 2.85–3.24 Å
Ca ×2 at 0.5000 0.1574 0.0000; neighbours 6 S at 2.80–2.89 Å
Ca ×2 at 0.0000 0.3412 0.5000; neighbours 6 S at 2.81–2.90 Å
Ca ×2 at 0.0000 0.2974 0.0000; neighbours 6 S at 2.76–3.17 Å
Ca ×2 at 0.5000 0.2021 0.5000; neighbours 6 S at 2.76–3.16 Å
Sn ×4 at 0.7686 0.4756 0.1258; neighbours 4 S at 2.33–2.47 Å
Sn ×4 at 0.7317 0.0238 0.3744; neighbours 4 S at 2.33–2.47 Å
Sn ×4 at 0.8468 0.2014 0.1379; neighbours 4 S at 2.30–2.45 Å
Sn ×4 at 0.6545 0.2979 0.3623; neighbours 4 S at 2.30–2.45 Å
Sn ×4 at 0.3878 0.3025 0.1122; neighbours 4 S at 2.29–2.49 Å
Sn ×4 at 0.1131 0.1963 0.3877; neighbours 4 S at 2.29–2.49 Å
S ×4 at 0.3086 0.0274 0.2187; neighbours 1 Sn at 2.34 Å, 3 Ca at 2.80–3.57 Å
S ×4 at 0.1887 0.4733 0.2812; neighbours 1 Sn at 2.34 Å, 3 Ca at 2.80–3.53 Å
S ×4 at 0.8649 0.1632 0.2348; neighbours 1 Sn at 2.35 Å, 3 Ca at 2.83–3.20 Å
S ×4 at 0.6364 0.3359 0.2654; neighbours 1 Sn at 2.35 Å, 3 Ca at 2.83–3.20 Å
S ×4 at 0.2512 0.2611 0.1893; neighbours 1 Sn at 2.29 Å, 2 Ca at 2.90–2.94 Å
S ×4 at 0.2508 0.2390 0.3112; neighbours 1 Sn at 2.29 Å, 2 Ca at 2.89–2.94 Å
S ×4 at 0.3129 0.0216 0.0330; neighbours 1 Sn at 2.33 Å, 2 Ca at 2.80–2.86 Å
S ×4 at 0.1884 0.4770 0.4670; neighbours 1 Sn at 2.33 Å, 2 Ca at 2.81–2.85 Å
S ×4 at 0.9918 0.1465 0.0666; neighbours 1 Sn at 2.30 Å, 2 Ca at 2.83–2.93 Å
S ×4 at 0.5099 0.3530 0.4337; neighbours 1 Sn at 2.30 Å, 2 Ca at 2.82–2.92 Å
S ×4 at 0.3149 0.3091 0.0148; neighbours 1 Sn at 2.35 Å, 3 Ca at 2.76–3.25 Å
S ×4 at 0.1862 0.1891 0.4852; neighbours 1 Sn at 2.35 Å, 3 Ca at 2.76–3.24 Å
S ×4 at 0.9334 0.3498 0.1274; neighbours 2 Sn at 2.43–2.45 Å, 2 Ca at 3.04–3.17 Å
S ×4 at 0.5674 0.1498 0.3733; neighbours 2 Sn at 2.43–2.45 Å, 2 Ca at 3.05–3.16 Å
S ×4 at 0.4905 0.4470 0.1269; neighbours 2 Sn at 2.44–2.47 Å, 2 Ca at 2.99–3.05 Å
S ×4 at 0.0099 0.0520 0.3727; neighbours 2 Sn at 2.44–2.47 Å, 2 Ca at 2.99–3.05 Å
S ×4 at 0.5710 0.1805 0.1197; neighbours 2 Sn at 2.45–2.49 Å, 2 Ca at 2.87–3.03 Å
S ×4 at 0.9302 0.3185 0.3805; neighbours 2 Sn at 2.45–2.49 Å, 2 Ca at 2.87–3.03 Å
Volume 132.9 Å³ per formula unit, formation energy -133 kcal/mol

---

### Ca3Sn2S7
Space group P2_1/c (No. 14), 48 atoms in the conventional cell
Cell: a = 10.375 Å, b = 6.514 Å, c = 17.217 Å, β = 97.58 °
Ca ×4 at 0.5450 0.8303 0.3812; neighbours 7 S at 2.83–3.14 Å
Ca ×4 at 0.9913 0.7298 0.3815; neighbours 7 S at 2.77–3.31 Å
Ca ×4 at 0.7435 0.7160 0.6704; neighbours 6 S at 2.78–2.99 Å
Sn ×4 at 0.2932 0.7988 0.9987; neighbours 4 S at 2.35–2.42 Å
Sn ×4 at 0.2332 0.7182 0.2066; neighbours 5 S at 2.37–3.03 Å
S ×4 at 0.0545 0.5317 0.2440; neighbours 1 Sn at 2.38 Å, 3 Ca at 2.85–2.91 Å
S ×4 at 0.4268 0.5470 0.2581; neighbours 1 Sn at 2.37 Å, 3 Ca at 2.83–2.95 Å
S ×4 at 0.2488 0.0727 0.1795; neighbours 1 Sn at 2.37 Å, 3 Ca at 2.77–3.01 Å
S ×4 at 0.1951 0.5466 0.0759; neighbours 2 Sn at 2.42–2.50 Å, 2 Ca at 2.98–3.05 Å
S ×4 at 0.1512 0.0789 0.9674; neighbours 1 Sn at 2.36 Å, 3 Ca at 2.88–3.31 Å
S ×4 at 0.5145 0.7558 0.0459; neighbours 1 Sn at 2.35 Å, 3 Ca at 2.95–3.14 Å
S ×4 at 0.2593 0.6260 0.8740; neighbours 2 Sn at 2.41–3.03 Å, 3 Ca at 2.78–2.96 Å
Volume 288.3 Å³ per formula unit, formation energy -388 kcal/mol

---

### Ca2SnS4
Space group P2_1/c (No. 14), 28 atoms in the conventional cell
Cell: a = 7.007 Å, b = 8.617 Å, c = 12.246 Å, β = 113.51 °
Ca ×4 at 0.7614 0.8712 0.0532; neighbours 7 S at 2.79–3.55 Å
Ca ×4 at 0.4848 0.5187 0.8111; neighbours 7 S at 2.80–3.11 Å
Sn ×4 at 0.8823 0.2791 0.0821; neighbours 4 S at 2.34–2.40 Å
S ×4 at 0.7689 0.5372 0.0493; neighbours 1 Sn at 2.34 Å, 3 Ca at 2.80–2.96 Å
S ×4 at 0.6320 0.1487 0.1386; neighbours 1 Sn at 2.40 Å, 4 Ca at 2.82–3.11 Å
S ×4 at 0.2342 0.2634 0.2199; neighbours 1 Sn at 2.37 Å, 4 Ca at 2.85–3.55 Å
S ×4 at 0.8177 0.1313 0.9067; neighbours 1 Sn at 2.38 Å, 3 Ca at 2.79–2.99 Å
Volume 169.5 Å³ per formula unit, formation energy -245 kcal/mol